Crystal structures (calculated, ±0.03 eV per atom)

Li2FeTiO4
Space group Cm (No. 8), 16 atoms in the conventional cell
Cell: a = 9.619 Å, b = 3.951 Å, c = 4.155 Å, β = 114.89 °
Li ×2 at 0.7457 0.0000 0.2374; neighbours 6 O at 1.99–2.19 Å
Li ×2 at 0.5334 0.5000 0.0464; neighbours 5 O at 2.00–2.15 Å
Ti ×2 at 0.9892 0.5000 0.5253; neighbours 6 O at 1.88–2.27 Å, 1 Fe at 2.75 Å
Fe ×2 at 0.7570 0.5000 0.7451; neighbours 6 O at 2.01–2.27 Å, 1 Ti at 2.75 Å
O ×2 at 0.7704 0.5000 0.2587; neighbours 1 Ti at 1.92 Å, 3 Li at 1.99–2.07 Å, 2 Fe at 2.08 Å
O ×2 at 0.7135 0.0000 0.7021; neighbours 1 Ti at 1.96 Å, 2 Fe at 2.01 Å, 2 Li at 2.08–2.11 Å
O ×2 at 0.9980 0.5000 0.9869; neighbours 2 Ti at 1.88–2.27 Å, 3 Li at 2.00–2.16 Å, 1 Fe at 2.10 Å
O ×2 at 0.9964 0.0000 0.4982; neighbours 2 Ti at 1.98 Å, 3 Li at 2.05–2.19 Å, 1 Fe at 2.27 Å
Volume 71.6 Å³ per formula unit, formation energy -19.88 eV per formula unit

Li4Fe3Ti3O12
Space group P1 (No. 1), 22 atoms in the conventional cell
Cell: a = 5.916 Å, b = 5.938 Å, c = 6.535 Å, α = 102.76 °, β = 102.27 °, γ = 91.28 °
Li ×1 at 0.4917 0.0076 0.0045; neighbours 6 O at 2.05–2.29 Å
Li ×1 at 0.1742 0.6714 0.6671; neighbours 6 O at 2.08–2.16 Å
Li ×1 at 0.9966 0.9947 0.9977; neighbours 6 O at 2.13–2.27 Å
Li ×1 at 0.8104 0.3344 0.3363; neighbours 6 O at 2.08–2.28 Å
Ti ×1 at 0.8289 0.8281 0.3566; neighbours 6 O at 1.88–2.10 Å
Ti ×1 at 0.5120 0.5029 0.9922; neighbours 6 O at 1.91–2.06 Å
Ti ×1 at 0.1718 0.1819 0.6502; neighbours 6 O at 1.89–2.04 Å
Fe ×1 at 0.3366 0.8244 0.3400; neighbours 6 O at 1.98–2.11 Å
Fe ×1 at 0.0070 0.4937 0.0033; neighbours 6 O at 2.01–2.08 Å
Fe ×1 at 0.6656 0.1704 0.6630; neighbours 6 O at 2.03–2.15 Å
O ×1 at 0.3978 0.9457 0.6556; neighbours 1 Ti at 1.96 Å, 2 Fe at 1.98–2.03 Å, 2 Li at 2.10–2.17 Å
O ×1 at 0.9339 0.9311 0.6568; neighbours 2 Ti at 1.88–2.04 Å, 2 Li at 2.12 Å, 1 Fe at 2.15 Å
O ×1 at 0.5989 0.0478 0.3310; neighbours 1 Ti at 1.91 Å, 2 Fe at 2.04–2.08 Å, 2 Li at 2.05–2.08 Å
O ×1 at 0.2622 0.7301 0.0114; neighbours 2 Fe at 2.02–2.04 Å, 1 Ti at 2.03 Å, 3 Li at 2.13–2.25 Å
O ×1 at 0.0749 0.0603 0.3422; neighbours 2 Ti at 1.94–2.01 Å, 1 Fe at 2.11 Å, 2 Li at 2.14–2.28 Å
O ×1 at 0.7551 0.7313 0.0193; neighbours 2 Ti at 1.91–2.10 Å, 1 Fe at 2.08 Å, 2 Li at 2.14–2.29 Å
O ×1 at 0.5841 0.5950 0.3123; neighbours 2 Ti at 1.91–1.99 Å, 1 Fe at 2.03 Å, 1 Li at 2.08 Å
O ×1 at 0.2490 0.2619 0.9737; neighbours 2 Ti at 2.01–2.06 Å, 1 Fe at 2.02 Å, 2 Li at 2.12–2.21 Å
O ×1 at 0.0675 0.6048 0.3257; neighbours 1 Ti at 1.97 Å, 2 Fe at 2.01 Å, 2 Li at 2.13–2.21 Å
O ×1 at 0.7393 0.2721 0.0016; neighbours 1 Ti at 1.94 Å, 2 Fe at 2.03–2.11 Å, 3 Li at 2.08–2.27 Å
O ×1 at 0.4078 0.4162 0.6864; neighbours 2 Ti at 1.89–1.91 Å, 1 Li at 2.08 Å, 1 Fe at 2.14 Å
O ×1 at 0.9347 0.3944 0.6730; neighbours 1 Ti at 1.91 Å, 2 Fe at 2.03–2.05 Å, 2 Li at 2.11–2.16 Å
Volume 218.2 Å³ per formula unit, formation energy -54.41 eV per formula unit

Li2FeTi3O8
Space group P1 (No. 1), 14 atoms in the conventional cell
Cell: a = 5.875 Å, b = 5.906 Å, c = 5.908 Å, α = 119.95 °, β = 90.07 °, γ = 119.48 °
Li ×1 at 0.8790 0.2405 0.1202; neighbours 4 O at 1.97–2.02 Å
Li ×1 at 0.5001 0.0036 0.5026; neighbours 6 O at 2.04–2.12 Å
Ti ×1 at 0.9925 0.9954 0.5263; neighbours 6 O at 1.81–2.11 Å
Ti ×1 at 0.5280 0.5341 0.0085; neighbours 6 O at 1.82–2.09 Å
Ti ×1 at 0.4734 0.4760 0.4713; neighbours 6 O at 1.82–2.07 Å
Fe ×1 at 0.1177 0.7601 0.8788; neighbours 4 O at 1.97–2.03 Å
O ×1 at 0.7417 0.5238 0.2622; neighbours 3 Ti at 1.99 Å, 1 Li at 2.02 Å
O ×1 at 0.7510 0.9638 0.2514; neighbours 2 Ti at 1.82–2.03 Å, 2 Li at 1.97–2.10 Å
O ×1 at 0.2875 0.5026 0.2481; neighbours 2 Ti at 1.82–2.01 Å, 2 Li at 1.97–2.12 Å
O ×1 at 0.7467 0.9596 0.7126; neighbours 2 Ti at 1.81–2.05 Å, 2 Li at 1.97–2.10 Å
O ×1 at 0.2565 0.0364 0.2873; neighbours 2 Ti at 1.86–2.11 Å, 1 Fe at 1.98 Å, 1 Li at 2.05 Å
O ×1 at 0.7105 0.4885 0.7434; neighbours 2 Ti at 1.88–2.07 Å, 1 Fe at 1.97 Å, 1 Li at 2.05 Å
O ×1 at 0.2586 0.0379 0.7489; neighbours 2 Ti at 1.87–2.09 Å, 1 Fe at 1.97 Å, 1 Li at 2.04 Å
O ×1 at 0.2567 0.4775 0.7385; neighbours 1 Fe at 2.03 Å, 3 Ti at 2.03 Å
Volume 146.1 Å³ per formula unit, formation energy -39.55 eV per formula unit

Li2Fe3TiO8
Space group C2 (No. 5), 112 atoms in the conventional cell
Cell: a = 11.693 Å, b = 11.657 Å, c = 8.433 Å, β = 90.10 °
Li ×4 at 0.1228 0.8746 0.8754; neighbours 4 O at 1.95–1.98 Å
Li ×4 at 0.6249 0.6267 0.6227; neighbours 4 O at 1.95–2.03 Å
Li ×4 at 0.3754 0.8741 0.1225; neighbours 4 O at 1.94–2.03 Å
Li ×4 at 0.8735 0.6255 0.3758; neighbours 4 O at 1.92–1.99 Å
Ti ×2 at 0.5000 0.6246 0.0000; neighbours 6 O at 1.96 Å
Ti ×4 at 0.3773 0.9976 0.7418; neighbours 6 O at 1.89–2.06 Å
Ti ×2 at 0.0000 0.8750 0.5000; neighbours 6 O at 1.93–1.99 Å
Fe ×4 at 0.3748 0.7480 0.7495; neighbours 6 O at 1.98–2.07 Å
Fe ×4 at 0.2494 0.8722 0.5017; neighbours 6 O at 1.96–2.06 Å
Fe ×4 at 0.6266 0.5006 0.2485; neighbours 6 O at 1.96–2.06 Å
Fe ×2 at 0.5000 0.8707 0.5000; neighbours 6 O at 1.96–2.05 Å
Fe ×4 at 0.7507 0.6264 0.0046; neighbours 6 O at 1.97–2.07 Å
Fe ×4 at 0.8756 0.7485 0.7458; neighbours 6 O at 1.86–2.08 Å
Fe ×2 at 0.5000 0.1278 0.0000; neighbours 6 O at 1.85–2.09 Å
O ×4 at 0.4923 0.6233 0.7678; neighbours 1 Ti at 1.96 Å, 1 Li at 1.98 Å, 2 Fe at 2.00 Å
O ×4 at 0.3769 0.7386 0.9883; neighbours 1 Li at 1.94 Å, 1 Ti at 1.96 Å, 2 Fe at 1.99–2.02 Å
O ×4 at 0.2335 0.8651 0.2587; neighbours 3 Fe at 1.86–2.06 Å, 1 Li at 2.02 Å
O ×4 at 0.2622 0.8826 0.7445; neighbours 1 Ti at 1.90 Å, 1 Li at 1.97 Å, 2 Fe at 2.05 Å
O ×4 at 0.6212 0.4869 0.4880; neighbours 1 Ti at 1.93 Å, 1 Li at 1.99 Å, 2 Fe at 2.01–2.03 Å
O ×4 at 0.3743 0.7605 0.5160; neighbours 1 Li at 1.95 Å, 3 Fe at 1.96–1.98 Å
O ×4 at 0.6240 0.5111 0.0094; neighbours 1 Li at 1.95 Å, 1 Ti at 1.96 Å, 2 Fe at 2.00–2.02 Å
O ×4 at 0.4905 0.8816 0.7393; neighbours 1 Ti at 1.89 Å, 1 Li at 1.95 Å, 2 Fe at 2.02–2.07 Å
O ×4 at 0.3735 0.9920 0.5166; neighbours 1 Ti at 1.90 Å, 1 Li at 1.96 Å, 2 Fe at 2.02–2.05 Å
O ×4 at 0.7408 0.6234 0.2374; neighbours 1 Li at 1.94 Å, 3 Fe at 1.96–1.99 Å
O ×4 at 0.7677 0.6320 0.7601; neighbours 2 Fe at 1.86–2.07 Å, 1 Ti at 2.03 Å, 1 Li at 2.03 Å
O ×4 at 0.3843 0.0162 0.9844; neighbours 2 Fe at 1.88–2.03 Å, 1 Li at 2.03 Å, 1 Ti at 2.06 Å
O ×4 at 0.8843 0.7358 0.9916; neighbours 3 Fe at 1.85–2.08 Å, 1 Li at 1.97 Å
O ×4 at 0.8776 0.7608 0.5061; neighbours 1 Li at 1.92 Å, 1 Ti at 1.96 Å, 2 Fe at 1.97–2.03 Å
O ×4 at 0.4849 0.1313 0.7535; neighbours 2 Fe at 1.87–2.09 Å, 1 Li at 1.99 Å, 1 Ti at 2.01 Å
O ×4 at 0.9870 0.8658 0.7348; neighbours 2 Fe at 1.89–2.06 Å, 1 Li at 1.98 Å, 1 Ti at 1.99 Å
Volume 143.7 Å³ per formula unit, formation energy -29.26 eV per formula unit

Li11Fe9Ti4O32
Space group P1 (No. 1), 56 atoms in the conventional cell
Cell: a = 8.137 Å, b = 8.146 Å, c = 8.203 Å, α = 89.61 °, β = 89.77 °, γ = 89.93 °
Li ×1 at 0.0029 0.4948 0.4987; neighbours 4 O at 1.93–2.03 Å
Li ×1 at 0.8777 0.6215 0.1322; neighbours 6 O at 2.01–2.14 Å
Li ×1 at 0.7512 0.2556 0.2522; neighbours 4 O at 1.94–2.04 Å
Li ×1 at 0.7496 0.7511 0.7481; neighbours 4 O at 1.90–1.98 Å
Li ×1 at 0.6210 0.1217 0.8753; neighbours 6 O at 2.02–2.14 Å
Li ×1 at 0.4952 0.9975 0.4991; neighbours 4 O at 1.94–1.99 Å
Li ×1 at 0.4959 0.4993 0.0048; neighbours 4 O at 1.91–1.98 Å
Li ×1 at 0.3704 0.3812 0.3669; neighbours 6 O at 2.01–2.14 Å
Li ×1 at 0.2531 0.7462 0.2522; neighbours 4 O at 1.90–1.97 Å
Li ×1 at 0.2559 0.2531 0.7497; neighbours 4 O at 1.91–1.99 Å
Li ×1 at 0.1338 0.8765 0.6272; neighbours 6 O at 2.02–2.14 Å
Ti ×1 at 0.8608 0.3886 0.8811; neighbours 6 O at 1.81–2.11 Å
Ti ×1 at 0.8880 0.1248 0.6266; neighbours 6 O at 1.85–2.06 Å, 1 Fe at 2.83 Å
Ti ×1 at 0.8855 0.8640 0.3852; neighbours 6 O at 1.84–2.08 Å
Ti ×1 at 0.6163 0.3650 0.6194; neighbours 6 O at 1.80–2.11 Å
Fe ×1 at 0.6199 0.6284 0.3757; neighbours 6 O at 1.81–1.91 Å
Fe ×1 at 0.6190 0.8754 0.1273; neighbours 6 O at 1.85–1.91 Å
Fe ×1 at 0.3760 0.6286 0.6280; neighbours 6 O at 1.84–1.93 Å
Fe ×1 at 0.3803 0.8723 0.8781; neighbours 6 O at 1.83–1.95 Å
Fe ×1 at 0.3734 0.1209 0.1188; neighbours 6 O at 1.84–1.95 Å
Fe ×1 at 0.1280 0.6215 0.8747; neighbours 6 O at 1.83–1.91 Å
Fe ×1 at 0.1272 0.3738 0.1178; neighbours 6 O at 1.83–1.96 Å
Fe ×1 at 0.1294 0.1263 0.3774; neighbours 6 O at 1.82–2.14 Å, 1 Ti at 2.83 Å
Fe ×1 at 0.9958 0.9943 0.9979; neighbours 4 O at 1.86–1.89 Å
O ×1 at 0.9031 0.6187 0.8764; neighbours 1 Fe at 1.83 Å, 1 Ti at 1.91 Å, 2 Li at 1.96–2.11 Å
O ×1 at 0.8940 0.1170 0.3856; neighbours 1 Fe at 1.92 Å, 1 Li at 1.95 Å, 2 Ti at 1.98–2.06 Å
O ×1 at 0.8750 0.8930 0.6116; neighbours 2 Ti at 1.88–1.90 Å, 2 Li at 1.90–2.11 Å
O ×1 at 0.8540 0.6392 0.3759; neighbours 1 Ti at 1.85 Å, 1 Fe at 1.91 Å, 2 Li at 1.96–2.01 Å
O ×1 at 0.8984 0.3730 0.1067; neighbours 1 Fe at 1.86 Å, 1 Ti at 1.88 Å, 2 Li at 1.94–2.04 Å
O ×1 at 0.8753 0.1352 0.8640; neighbours 1 Fe at 1.86 Å, 2 Ti at 1.95–2.07 Å, 1 Li at 2.07 Å
O ×1 at 0.8635 0.3657 0.6397; neighbours 1 Li at 1.93 Å, 3 Ti at 1.98–2.02 Å
O ×1 at 0.8527 0.8796 0.1347; neighbours 2 Fe at 1.86–1.90 Å, 1 Ti at 2.08 Å, 1 Li at 2.11 Å
O ×1 at 0.6396 0.3840 0.8614; neighbours 2 Ti at 1.81–2.00 Å, 2 Li at 1.91–2.14 Å
O ×1 at 0.6327 0.8623 0.3595; neighbours 2 Fe at 1.91 Å, 1 Li at 1.94 Å, 1 Ti at 2.07 Å
O ×1 at 0.6164 0.6466 0.1531; neighbours 2 Fe at 1.83–1.88 Å, 2 Li at 1.98–2.14 Å
O ×1 at 0.6032 0.8665 0.9024; neighbours 2 Fe at 1.83–1.85 Å, 2 Li at 1.98–2.09 Å
O ×1 at 0.6359 0.1451 0.6189; neighbours 2 Ti at 1.80–2.06 Å, 2 Li at 1.94–2.11 Å
O ×1 at 0.6210 0.4063 0.3839; neighbours 1 Fe at 1.81 Å, 2 Li at 1.95–2.05 Å, 1 Ti at 1.96 Å
O ×1 at 0.6110 0.6235 0.6053; neighbours 2 Fe at 1.88–1.92 Å, 1 Li at 1.94 Å, 1 Ti at 2.11 Å
O ×1 at 0.5991 0.1023 0.1287; neighbours 2 Fe at 1.84 Å, 2 Li at 2.04–2.09 Å
O ×1 at 0.3879 0.4025 0.6256; neighbours 1 Fe at 1.84 Å, 1 Ti at 1.88 Å, 2 Li at 1.91–2.14 Å
O ×1 at 0.3862 0.8853 0.1123; neighbours 3 Fe at 1.90–1.93 Å, 1 Li at 1.94 Å
O ×1 at 0.3750 0.0973 0.8942; neighbours 2 Fe at 1.84 Å, 2 Li at 1.99–2.02 Å
O ×1 at 0.3539 0.3454 0.1136; neighbours 2 Fe at 1.84–1.86 Å, 2 Li at 1.92–2.11 Å
O ×1 at 0.3928 0.6354 0.4030; neighbours 2 Fe at 1.85 Å, 2 Li at 1.91–2.10 Å
O ×1 at 0.3799 0.8563 0.6558; neighbours 2 Fe at 1.83–1.87 Å, 2 Li at 1.96–2.02 Å
O ×1 at 0.3617 0.6374 0.8633; neighbours 3 Fe at 1.91–1.93 Å, 1 Li at 1.95 Å
O ×1 at 0.3504 0.1214 0.3464; neighbours 2 Fe at 1.82–1.88 Å, 2 Li at 1.99–2.13 Å
O ×1 at 0.1491 0.6275 0.6488; neighbours 2 Fe at 1.85 Å, 2 Li at 2.03 Å
O ×1 at 0.1339 0.1334 0.1170; neighbours 4 Fe at 1.88–2.14 Å
O ×1 at 0.1263 0.3554 0.3406; neighbours 2 Fe at 1.83–1.89 Å, 2 Li at 2.00 Å
O ×1 at 0.1147 0.1272 0.6137; neighbours 1 Ti at 1.85 Å, 2 Li at 1.91–2.05 Å, 1 Fe at 1.94 Å
O ×1 at 0.1418 0.8547 0.8856; neighbours 3 Fe at 1.89–1.95 Å, 1 Li at 2.13 Å
O ×1 at 0.1358 0.5975 0.1043; neighbours 2 Fe at 1.83–1.89 Å, 2 Li at 1.97–2.12 Å
O ×1 at 0.1197 0.3932 0.8856; neighbours 2 Fe at 1.86–1.91 Å, 1 Li at 1.94 Å, 1 Ti at 2.11 Å
O ×1 at 0.1099 0.8895 0.3680; neighbours 1 Ti at 1.84 Å, 2 Li at 1.90–2.14 Å, 1 Fe at 1.94 Å
Volume 543.7 Å³ per formula unit, formation energy -114.79 eV per formula unit

Li4Fe3Ti2V3O16
Space group P1 (No. 1), 28 atoms in the conventional cell
Cell: a = 5.811 Å, b = 5.822 Å, c = 9.449 Å, α = 89.95 °, β = 89.49 °, γ = 60.23 °
Li ×1 at 0.6475 0.6804 0.8985; neighbours 4 O at 1.92–1.97 Å
Li ×1 at 0.0107 0.9924 0.9921; neighbours 4 O at 1.78–1.96 Å
Li ×1 at 0.9977 0.9917 0.4934; neighbours 4 O at 1.78–1.96 Å
Li ×1 at 0.3395 0.3353 0.3964; neighbours 4 O at 1.93–1.95 Å
Ti ×1 at 0.6629 0.6528 0.4948; neighbours 6 O at 1.86–2.12 Å
Ti ×1 at 0.3525 0.3253 0.9999; neighbours 6 O at 1.84–2.28 Å
V ×1 at 0.1386 0.6546 0.7230; neighbours 6 O at 1.73–2.17 Å, 1 V at 2.86 Å
V ×1 at 0.8327 0.8241 0.2242; neighbours 6 O at 1.85–2.13 Å
V ×1 at 0.6435 0.1818 0.7150; neighbours 6 O at 1.92–2.07 Å, 1 Fe at 2.76 Å, 1 V at 2.86 Å
Fe ×1 at 0.3468 0.8274 0.2133; neighbours 6 O at 1.96–2.06 Å
Fe ×1 at 0.8387 0.3413 0.2133; neighbours 6 O at 1.96–2.06 Å
Fe ×1 at 0.1874 0.1475 0.7080; neighbours 6 O at 1.96–2.16 Å, 1 V at 2.76 Å
O ×1 at 0.3329 0.8184 0.5946; neighbours 1 Ti at 1.90 Å, 1 Li at 1.95 Å, 1 Fe at 1.98 Å, 1 V at 2.17 Å
O ×1 at 0.5261 0.5196 0.3424; neighbours 1 Li at 1.93 Å, 1 Ti at 1.99 Å, 2 Fe at 1.99 Å
O ×1 at 0.6870 0.6795 0.1036; neighbours 1 V at 1.86 Å, 1 Li at 1.95 Å, 2 Fe at 2.00 Å
O ×1 at 0.9967 0.9942 0.3053; neighbours 1 Li at 1.78 Å, 1 V at 1.85 Å, 2 Fe at 1.96 Å
O ×1 at 0.9886 0.0013 0.8047; neighbours 1 Li at 1.78 Å, 2 V at 1.92–1.94 Å, 1 Fe at 1.96 Å
O ×1 at 0.8326 0.3334 0.5911; neighbours 1 Ti at 1.86 Å, 1 Li at 1.96 Å, 1 V at 2.07 Å, 1 Fe at 2.11 Å
O ×1 at 0.5306 0.9617 0.3436; neighbours 1 V at 1.89 Å, 1 Li at 1.95 Å, 1 Fe at 2.03 Å, 1 Ti at 2.12 Å
O ×1 at 0.9677 0.5270 0.3436; neighbours 1 V at 1.88 Å, 1 Li at 1.95 Å, 1 Fe at 2.02 Å, 1 Ti at 2.09 Å
O ×1 at 0.1733 0.1681 0.0938; neighbours 1 Ti at 1.91 Å, 1 Li at 1.96 Å, 2 Fe at 2.02–2.06 Å
O ×1 at 0.8262 0.8343 0.5993; neighbours 1 Li at 1.93 Å, 2 V at 1.98–2.07 Å, 1 Ti at 2.00 Å
O ×1 at 0.0218 0.5021 0.8366; neighbours 1 V at 1.73 Å, 1 Li at 1.97 Å, 1 Fe at 2.16 Å, 1 Ti at 2.28 Å
O ×1 at 0.4708 0.0474 0.8467; neighbours 1 Li at 1.92 Å, 1 Fe at 1.96 Å, 1 V at 1.98 Å, 1 Ti at 2.02 Å
O ×1 at 0.3292 0.3425 0.6019; neighbours 2 V at 1.92–1.96 Å, 1 Li at 1.94 Å, 1 Fe at 1.97 Å
O ×1 at 0.1762 0.6609 0.0946; neighbours 1 Ti at 1.92 Å, 1 Li at 1.94 Å, 1 Fe at 2.04 Å, 1 V at 2.11 Å
O ×1 at 0.4715 0.4865 0.8400; neighbours 2 V at 1.94–2.02 Å, 1 Li at 1.95 Å, 1 Ti at 2.07 Å
O ×1 at 0.6700 0.1687 0.0944; neighbours 1 Ti at 1.84 Å, 1 Li at 1.96 Å, 1 Fe at 2.06 Å, 1 V at 2.13 Å
Volume 277.5 Å³ per formula unit, formation energy -68.08 eV per formula unit

Li4Fe4Ti3V2O18
Space group Pmc2_1 (No. 26), 62 atoms in the conventional cell
Cell: a = 2.899 Å, b = 9.081 Å, c = 24.614 Å
Li ×2 at 0.0000 0.9473 0.9924; neighbours 5 O at 2.04–2.15 Å
Li ×2 at 0.0000 0.9308 0.1808; neighbours 4 O at 2.10–2.19 Å
Li ×2 at 0.0000 0.4481 0.5089; neighbours 5 O at 2.04–2.17 Å
Li ×2 at 0.0000 0.4110 0.3122; neighbours 4 O at 2.08–2.30 Å
Ti ×2 at 0.0000 0.7388 0.0974; neighbours 6 O at 1.88–2.05 Å, 2 Ti at 2.90 Å
Ti ×2 at 0.0000 0.2282 0.4018; neighbours 6 O at 1.88–2.06 Å, 2 Ti at 2.90 Å
Ti ×2 at 0.5000 0.4276 0.6889; neighbours 6 O at 1.91–2.06 Å, 2 Ti at 2.90 Å
V ×2 at 0.0000 0.7506 0.4970; neighbours 6 O at 1.84–1.98 Å
V ×2 at 0.5000 0.9362 0.8115; neighbours 6 O at 1.81–2.05 Å
Fe ×2 at 0.0000 0.7225 0.3077; neighbours 5 O at 1.90–2.00 Å
Fe ×2 at 0.5000 0.9060 0.5851; neighbours 6 O at 1.96–2.09 Å
Fe ×2 at 0.0000 0.2285 0.1969; neighbours 5 O at 1.90–1.99 Å
Fe ×2 at 0.5000 0.4217 0.9146; neighbours 6 O at 1.96–2.06 Å
O ×2 at 0.0000 0.7309 0.4227; neighbours 1 V at 1.84 Å, 2 Fe at 2.02 Å
O ×2 at 0.0000 0.7639 0.5739; neighbours 1 V at 1.90 Å, 2 Fe at 1.96 Å
O ×2 at 0.5000 0.8255 0.9464; neighbours 2 Ti at 1.88 Å, 2 Li at 2.15 Å
O ×2 at 0.5000 0.7790 0.1546; neighbours 3 Ti at 2.05 Å, 2 Li at 2.10 Å
O ×2 at 0.5000 0.8943 0.6648; neighbours 3 Fe at 1.97–1.99 Å, 2 Li at 2.19 Å
O ×2 at 0.0000 0.8744 0.7641; neighbours 1 Fe at 1.90 Å, 2 V at 1.94 Å
O ×2 at 0.5000 0.8965 0.5001; neighbours 2 V at 1.97 Å, 2 Li at 2.04 Å, 1 Fe at 2.09 Å
O ×2 at 0.5000 0.8698 0.2951; neighbours 1 V at 1.81 Å, 2 Fe at 2.00 Å
O ×2 at 0.0000 0.9578 0.8622; neighbours 2 V at 1.92 Å, 1 Ti at 1.95 Å
O ×2 at 0.0000 0.9396 0.0795; neighbours 1 Ti at 1.88 Å, 2 Fe at 2.02 Å, 1 Li at 2.15 Å
O ×2 at 0.5000 0.3219 0.5538; neighbours 2 Ti at 1.89 Å, 2 Li at 2.15 Å
O ×2 at 0.5000 0.2712 0.3445; neighbours 1 V at 2.05 Å, 2 Ti at 2.06 Å, 2 Li at 2.08 Å
O ×2 at 0.5000 0.4021 0.8353; neighbours 3 Fe at 1.96 Å, 2 Li at 2.30 Å
O ×2 at 0.0000 0.3695 0.7384; neighbours 1 Fe at 1.90 Å, 2 Ti at 1.97 Å
O ×2 at 0.5000 0.3975 0.9977; neighbours 2 V at 1.98 Å, 2 Li at 2.04 Å, 1 Fe at 2.06 Å
O ×2 at 0.5000 0.3711 0.2109; neighbours 1 Ti at 1.91 Å, 2 Fe at 1.98 Å
O ×2 at 0.0000 0.4540 0.6393; neighbours 3 Ti at 1.91–2.03 Å
O ×2 at 0.0000 0.4328 0.4210; neighbours 1 Ti at 1.92 Å, 2 Fe at 1.97 Å, 1 Li at 2.17 Å
Volume 324.0 Å³ per formula unit, formation energy -73.82 eV per formula unit

Li4Fe2Ti3V3O16
Space group P1 (No. 1), 28 atoms in the conventional cell
Cell: a = 5.819 Å, b = 5.831 Å, c = 9.489 Å, α = 90.20 °, β = 90.10 °, γ = 119.88 °
Li ×1 at 0.6647 0.3406 0.8955; neighbours 4 O at 1.93–1.98 Å
Li ×1 at 0.9927 0.9859 0.9932; neighbours 4 O at 1.75–1.95 Å
Li ×1 at 0.0058 0.9998 0.4966; neighbours 4 O at 1.75–1.94 Å
Li ×1 at 0.3294 0.6600 0.3956; neighbours 4 O at 1.94 Å
Ti ×1 at 0.3385 0.1666 0.2182; neighbours 6 O at 1.91–2.03 Å, 1 V at 2.85 Å, 1 Ti at 2.86 Å
Ti ×1 at 0.8301 0.1682 0.2173; neighbours 6 O at 1.90–2.03 Å, 1 V at 2.85 Å, 1 Ti at 2.86 Å
Ti ×1 at 0.1604 0.3457 0.7206; neighbours 6 O at 1.88–2.10 Å, 2 V at 2.85 Å
V ×1 at 0.8268 0.6549 0.2099; neighbours 6 O at 1.97–2.03 Å, 2 Ti at 2.85 Å
V ×1 at 0.6632 0.8225 0.7069; neighbours 6 O at 1.94–2.08 Å, 1 V at 2.81 Å, 1 Ti at 2.86 Å
V ×1 at 0.1965 0.8516 0.7156; neighbours 6 O at 1.78–2.06 Å, 1 V at 2.81 Å, 1 Ti at 2.85 Å
Fe ×1 at 0.6713 0.3374 0.4951; neighbours 6 O at 1.99–2.18 Å
Fe ×1 at 0.3298 0.6589 0.9956; neighbours 6 O at 1.98–2.19 Å
O ×1 at 0.3306 0.1654 0.6011; neighbours 1 Li at 1.91 Å, 1 V at 1.93 Å, 1 Fe at 1.99 Å, 1 Ti at 2.10 Å
O ×1 at 0.5148 0.0288 0.3340; neighbours 2 Ti at 1.93 Å, 1 Li at 1.96 Å, 1 Fe at 2.18 Å
O ×1 at 0.6533 0.3084 0.1014; neighbours 2 Ti at 1.94 Å, 1 Li at 1.96 Å, 1 V at 2.03 Å
O ×1 at 0.0013 0.0026 0.3125; neighbours 1 Li at 1.75 Å, 2 Ti at 1.92 Å, 1 V at 2.00 Å
O ×1 at 0.0105 0.0063 0.8096; neighbours 1 Li at 1.75 Å, 1 Ti at 1.92 Å, 2 V at 1.94–2.00 Å
O ×1 at 0.8331 0.1587 0.6008; neighbours 1 Li at 1.94 Å, 1 V at 1.98 Å, 1 Fe at 1.99 Å, 1 Ti at 2.01 Å
O ×1 at 0.5116 0.4715 0.3369; neighbours 1 Ti at 1.91 Å, 1 Li at 1.95 Å, 1 V at 2.01 Å, 1 Fe at 2.11 Å
O ×1 at 0.9602 0.4711 0.3363; neighbours 1 Ti at 1.90 Å, 1 Li at 1.94 Å, 1 V at 2.01 Å, 1 Fe at 2.10 Å
O ×1 at 0.1577 0.3168 0.1005; neighbours 1 Li at 1.95 Å, 2 Ti at 2.00 Å, 1 Fe at 2.00 Å
O ×1 at 0.8472 0.6760 0.6030; neighbours 1 Li at 1.93 Å, 2 V at 1.94–2.06 Å, 1 Fe at 1.99 Å
O ×1 at 0.0327 0.5173 0.8376; neighbours 1 Ti at 1.88 Å, 1 Li at 1.94 Å, 1 V at 2.05 Å, 1 Fe at 2.12 Å
O ×1 at 0.4778 0.5207 0.8378; neighbours 1 Li at 1.93 Å, 1 Ti at 1.95 Å, 1 V at 1.98 Å, 1 Fe at 2.08 Å
O ×1 at 0.3178 0.6552 0.6001; neighbours 1 Li at 1.94 Å, 1 Ti at 1.94 Å, 2 V at 1.95–2.01 Å
O ×1 at 0.1585 0.8282 0.1015; neighbours 1 Li at 1.93 Å, 1 V at 1.97 Å, 1 Fe at 1.99 Å, 1 Ti at 2.03 Å
O ×1 at 0.4712 0.9657 0.8337; neighbours 2 V at 1.78–2.08 Å, 1 Li at 1.98 Å, 1 Fe at 2.19 Å
O ×1 at 0.6697 0.8293 0.1008; neighbours 1 Li at 1.93 Å, 1 V at 1.97 Å, 1 Fe at 1.98 Å, 1 Ti at 2.03 Å
Volume 279.1 Å³ per formula unit, formation energy -72.82 eV per formula unit